## Median bond lengths in relaxed crystals (computed)

Nd(III)–S: neighbours 6; average length, median 2.82 Å; average length, middle 80% 2.79–2.84 Å; crystals 12; example MgNd2S4. Nd(III)–S: neighbours 8; average length, median 2.94 Å; average length, middle 80% 2.92–2.98 Å; crystals 13; example CdNd2S4.


## Reactions of solids, 0 K

2 Nd2S3 + 3 ZrF4 ⟶ 4 NdF3 + 3 ZrS2   -217 ± 60 kJ/mol
3 BeCl2 + 2 GdN ⟶ Be3N2 + 2 GdCl3   -455 ± 40 kJ/mol
2 AgF + BeI2 ⟶ 2 AgI + BeF2   -541 ± 5 kJ/mol
AlBr3 + ScCl3 ⟶ AlCl3 + ScBr3   27 ± 6 kJ/mol


## Crystal structures of MgNd2S4 (±5 kJ/mol)

a) P-1, 163.6 Å³ per formula unit, relative energy 61.1 kJ/mol
   Nd: 7 S at 2.71–3.77 Å
   Mg: 5 S at 2.48–2.65 Å
   S: 0 to 2 Mg at 2.48–2.65 Å, 3 to 4 Nd at 2.71–3.77 Å

b) Pnma, 171.9 Å³ per formula unit, relative energy 58.9 kJ/mol
   Nd: 6 S at 2.70–2.91 Å
   Mg: 5 S at 2.52–2.64 Å
   S: 0 to 3 Mg at 2.52–2.64 Å, 2 to 4 Nd at 2.70–2.91 Å

c) Pca2_1, 159.2 Å³ per formula unit, relative energy 0.0 kJ/mol
   Nd: 6 to 7 S at 2.72–3.07 Å
   Mg: 6 S at 2.51–2.79 Å
   S: 1 to 2 Mg at 2.51–2.79 Å, 3 to 4 Nd at 2.72–3.07 Å

d) P2_1/c, 165.1 Å³ per formula unit, relative energy 30.6 kJ/mol
   Nd: 7 S at 2.77–3.37 Å
   Mg: 4 S at 2.35–2.47 Å
   S: 1 Mg at 2.35–2.47 Å, 3 to 4 Nd at 2.77–3.37 Å

e) Pnma, 183.2 Å³ per formula unit, relative energy 20.8 kJ/mol
   Nd: 6 S at 2.78–2.87 Å
   Mg: 4 S at 2.38–2.47 Å
   S: 1 Mg at 2.38–2.47 Å, 3 Nd at 2.78–2.87 Å

f) Fd-3m, 182.2 Å³ per formula unit, relative energy 37.2 kJ/mol
   Nd: 6 S at 2.81 Å
   Mg: 4 S at 2.50 Å
   S: 1 Mg at 2.50 Å, 3 Nd at 2.81 Å

g) I-42d, 146.8 Å³ per formula unit, relative energy 16.1 kJ/mol
   Nd: 8 S at 2.75–3.11 Å
   Mg: 4 S at 2.61 Å
   S: 1 Mg at 2.61 Å, 4 Nd at 2.75–3.11 Å


## Crystal structures of NdS2 (±0.5 kcal/mol)

a) P2_1/c, 63.4 Å³ per formula unit, relative energy 0.0 kcal/mol
   Nd: 9 S at 2.81–3.12 Å
   S: 1 S at 2.13 Å, 4 Nd at 2.82–3.12 Å
   S: 5 Nd at 2.81–3.07 Å
b) Pm, 69.8 Å³ per formula unit, relative energy 11.5 kcal/mol
   Nd: 8 S at 2.76–2.97 Å
   Nd: 8 S at 2.78–3.13 Å
   S: 1 S at 2.11 Å, 4 Nd at 2.96–3.13 Å
   S: 4 Nd at 2.78–2.83 Å
   S: 4 Nd at 2.76–2.87 Å
c) P4/nmm, 62.1 Å³ per formula unit, relative energy 6.4 kcal/mol
   Nd: 9 S at 2.87–2.96 Å
   S: 5 Nd at 2.87–2.89 Å
   S: 4 Nd at 2.96 Å


## Relaxed crystal structures (±0.03 eV per atom)

NdSO
Space group Cmce (No. 64), 24 atoms in the conventional cell
Cell: a = 12.763 Å, b = 5.788 Å, c = 5.782 Å
Nd ×8; neighbours 4 O at 2.32–2.36 Å, 4 S at 3.06 Å
S ×8; neighbours 1 S at 2.09 Å, 4 Nd at 3.06 Å
O ×8; neighbours 4 Nd at 2.32–2.36 Å
Volume 53.4 Å³ per formula unit, formation energy -8.72 eV per formula unit

---

Nd2S3O12
Space group C2/c (No. 15), 68 atoms in the conventional cell
Cell: a = 21.368 Å, b = 6.656 Å, c = 6.871 Å, β = 107.06 °
Nd ×8; neighbours 9 O at 2.36–2.75 Å
S ×4; neighbours 4 O at 1.46–1.49 Å
S ×8; neighbours 4 O at 1.45–1.50 Å
O ×8; neighbours 1 S at 1.49 Å, 2 Nd at 2.43–2.64 Å
O ×8; neighbours 1 S at 1.46 Å, 1 Nd at 2.36 Å
O ×8; neighbours 1 S at 1.46 Å, 1 Nd at 2.46 Å
O ×8; neighbours 1 S at 1.50 Å, 2 Nd at 2.44–2.50 Å
O ×8; neighbours 1 S at 1.45 Å, 1 Nd at 2.40 Å
O ×8; neighbours 1 S at 1.47 Å, 2 Nd at 2.43–2.75 Å
Volume 233.6 Å³ per formula unit, formation energy -40.98 eV per formula unit


## Crystal structures of Nd3SbO7 (±1.7 kcal/mol)

a) Cmcm, 153.2 Å³ per formula unit, relative energy 0.7 kcal/mol; a = 10.840 Å, b = 7.440 Å, c = 7.600 Å
   Nd (0.000, 0.000, 0.000): 8 O at 2.38–2.71 Å
   Nd (0.728, 0.793, 0.750): 7 O at 2.28–2.65 Å
   Sb (0.500, 0.000, 0.000): 6 O at 1.97–1.99 Å
   O (0.626, 0.813, 0.035): 1 Sb at 1.97 Å, 3 Nd at 2.41–2.71 Å
   O (0.131, 0.022, 0.750): 4 Nd at 2.28–2.38 Å
   O (0.500, 0.920, 0.750): 2 Sb at 1.99 Å, 2 Nd at 2.65 Å

b) Cmcm, 155.9 Å³ per formula unit, relative energy 0.0 kcal/mol; a = 7.560 Å, b = 10.785 Å, c = 7.650 Å
   Nd (0.000, 0.000, 0.500): 8 O at 2.36–2.69 Å
   Nd (0.265, 0.234, 0.750): 7 O at 2.27–2.59 Å
   Sb (0.500, 0.000, 0.500): 6 O at 1.97–2.02 Å
   O (0.308, 0.122, 0.473): 1 Sb at 1.97 Å, 3 Nd at 2.36–2.69 Å
   O (0.000, 0.560, 0.750): 2 Sb at 2.02 Å, 2 Nd at 2.59 Å
   O (0.000, 0.129, 0.750): 4 Nd at 2.30–2.36 Å
   O (0.000, 0.866, 0.750): 4 Nd at 2.27–2.40 Å